Relaxed crystal structures (computed, machine-learned potential, ±0.03 eV per atom)

K3TiO4F3
Space group Cmcm (No. 63), 44 atoms in the conventional cell
Cell: a = 9.290 Å, b = 8.163 Å, c = 8.777 Å
K ×4 at 0.0000 0.7026 0.2500
K ×8 at 0.7013 0.5000 0.0000
Ti ×4 at 0.0000 0.7397 0.7500
O ×8 at 0.2113 0.2604 0.2500
O ×8 at 0.1440 0.4249 0.2500
F ×4 at 0.0000 0.0184 0.2500
F ×8 at 0.0000 0.2377 0.0311
Volume 166.4 Å³ per formula unit, formation energy -27.00 eV per formula unit

KVOF3
Space group Pnma (No. 62), 48 atoms in the conventional cell
Cell: a = 7.122 Å, b = 7.508 Å, c = 13.014 Å
K ×4 at 0.9120 0.2500 0.0981
K ×4 at 0.1775 0.2500 0.8565
V ×8 at 0.6363 0.9956 0.8962
O ×8 at 0.6210 0.9555 0.7760
F ×4 at 0.5715 0.2500 0.8866
F ×4 at 0.7010 0.7500 0.9408
F ×8 at 0.8895 0.0548 0.9146
F ×8 at 0.3747 0.9624 0.9389
Volume 87.0 Å³ per formula unit, formation energy -18.08 eV per formula unit

K3W2O4F6
Space group C2/c (No. 15), 60 atoms in the conventional cell
Cell: a = 11.195 Å, b = 11.610 Å, c = 8.302 Å, β = 114.53 °
K ×8 at 0.1483 0.1020 0.0017
K ×4 at 0.5000 0.0000 0.0000
W ×8 at 0.7740 0.7943 0.3633
O ×8 at 0.3602 0.3016 0.6181
O ×8 at 0.3648 0.1900 0.3184
F ×8 at 0.6705 0.8214 0.1064
F ×8 at 0.8899 0.9185 0.3399
F ×8 at 0.3291 0.0633 0.6304
Volume 245.4 Å³ per formula unit, formation energy -40.20 eV per formula unit

K3OsF6
Space group R-3m (No. 166), 30 atoms in the conventional cell
Cell: a = 10.328 Å, c = 8.552 Å
K ×9 at 0.8333 0.6667 0.1667
Os ×3 at 0.3333 0.6667 0.6667
F ×18 at 0.4721 0.2360 0.4550
Volume 263.2 Å³ per formula unit, formation energy -23.54 eV per formula unit